# Relaxed crystal structure (calculated, machine-learned potential, ±0.05 eV/atom)

Pr3Sm
Space group Pm-3m (No. 221), 4 atoms in the conventional cell
Cell: a = 5.097 Å
Pr ×3 at 0.0000 0.5000 0.5000; neighbours 8 Pr at 3.60 Å, 4 Sm at 3.60 Å
Sm ×1 at 0.0000 0.0000 0.0000; neighbours 12 Pr at 3.60 Å
Volume 132.4 Å³ per formula unit, formation energy 0.017 eV/atom
Same arrangement of atoms: Ca3Sn, Na3Ga, VAl3, BeNi3

# Relaxed crystal structures

EuNi5
Space group P6/mmm (No. 191), 6 atoms in the conventional cell
Cell: a = 4.900 Å, c = 3.943 Å
Eu ×1; neighbours 18 Ni at 2.83–3.14 Å, 8 Eu at 3.94–4.90 Å
Ni ×3; neighbours 8 Ni at 2.43–2.45 Å, 4 Eu at 3.14 Å
Ni ×2; neighbours 9 Ni at 2.43–2.83 Å, 3 Eu at 2.83 Å
Volume 82.0 Å³ per formula unit, formation energy -0.134 eV/atom

---

Tb6Cu23
Space group Fm-3m (No. 225), 116 atoms in the conventional cell
Cell: a = 12.109 Å
Tb ×24; neighbours 13 Cu at 2.89–3.48 Å, 4 Tb at 3.65 Å
Cu ×4; neighbours 8 Cu at 2.57 Å, 6 Tb at 3.48 Å
Cu ×24; neighbours 8 Cu at 2.48–2.64 Å, 4 Tb at 3.06 Å
Cu ×32; neighbours 10 Cu at 2.57–2.97 Å, 3 Tb at 2.89 Å
Cu ×32; neighbours 9 Cu at 2.48–2.62 Å, 3 Tb at 3.02 Å
Volume 443.9 Å³ per formula unit, formation energy -0.168 eV/atom

---

Mg6Si5
Space group P1 (No. 1), 22 atoms in the conventional cell
Cell: a = 5.322 Å, b = 5.846 Å, c = 13.928 Å, α = 100.26 °, β = 96.85 °, γ = 94.28 °
Mg ×1; neighbours 3 Si at 2.74–2.86 Å, 8 Mg at 3.04–3.50 Å
Mg ×1; neighbours 6 Si at 2.69–3.05 Å, 6 Mg at 3.13–3.49 Å
Mg ×1; neighbours 7 Si at 2.77–3.11 Å, 5 Mg at 3.19–3.38 Å
Mg ×1; neighbours 5 Si at 2.78–2.90 Å, 4 Mg at 3.16–3.40 Å
Mg ×1; neighbours 6 Si at 2.68–2.90 Å, 5 Mg at 3.13–3.40 Å
Mg ×1; neighbours 4 Si at 2.73–3.01 Å, 7 Mg at 3.10–3.42 Å
Mg ×1; neighbours 6 Si at 2.71–2.88 Å, 6 Mg at 3.24–3.46 Å
Mg ×1; neighbours 6 Si at 2.74–3.14 Å, 6 Mg at 3.22–3.49 Å
Mg ×1; neighbours 5 Si at 2.72–2.87 Å, 6 Mg at 3.10–3.35 Å
Mg ×1; neighbours 2 Si at 2.70 Å, 10 Mg at 3.03–3.46 Å
Mg ×1; neighbours 4 Si at 2.69–2.95 Å, 8 Mg at 2.98–3.50 Å
Mg ×1; neighbours 4 Si at 2.66–2.84 Å, 7 Mg at 2.98–3.43 Å
Si ×1; neighbours 2 Si at 2.42–2.45 Å, 6 Mg at 2.69–2.98 Å
Si ×1; neighbours 2 Si at 2.43–2.53 Å, 5 Mg at 2.80–3.01 Å
Si ×1; neighbours 2 Si at 2.36–2.40 Å, 6 Mg at 2.66–3.09 Å
Si ×1; neighbours 2 Si at 2.37–2.43 Å, 6 Mg at 2.70–2.87 Å
Si ×1; neighbours 2 Si at 2.45–2.63 Å, 7 Mg at 2.76–3.14 Å
Si ×1; neighbours 3 Si at 2.40–2.47 Å, 5 Mg at 2.74–3.03 Å
Si ×1; neighbours 3 Si at 2.47–2.53 Å, 5 Mg at 2.71–3.11 Å
Si ×1; neighbours 3 Si at 2.42–2.63 Å, 5 Mg at 2.75–2.90 Å
Si ×1; neighbours 1 Si at 2.37 Å, 7 Mg at 2.68–2.86 Å
Si ×1; neighbours 2 Si at 2.36–2.47 Å, 6 Mg at 2.73–3.02 Å
Volume 210.7 Å³ per formula unit, formation energy 0.053 eV/atom

---

Mo2Ni6P3
Space group Pmmn (No. 59), 22 atoms in the conventional cell
Cell: a = 3.497 Å, b = 12.850 Å, c = 5.669 Å
Ni ×4; neighbours 3 P at 2.18–2.27 Å, 7 Ni at 2.50–2.68 Å, 2 Mo at 2.72 Å
Ni ×2; neighbours 4 P at 2.23–2.31 Å, 4 Ni at 2.54–2.56 Å, 4 Mo at 2.80 Å
Ni ×4; neighbours 2 P at 2.25 Å, 6 Ni at 2.50–2.76 Å, 4 Mo at 2.72–2.98 Å
Ni ×2; neighbours 5 P at 2.29–2.55 Å, 8 Ni at 2.56–2.76 Å, 2 Mo at 3.08 Å
Mo ×4; neighbours 4 P at 2.45–2.51 Å, 9 Ni at 2.72–3.08 Å, 4 Mo at 3.03–3.50 Å
P ×4; neighbours 6 Ni at 2.18–2.55 Å, 3 Mo at 2.45–2.51 Å
P ×2; neighbours 7 Ni at 2.27–2.31 Å, 2 Mo at 2.47 Å
Volume 127.4 Å³ per formula unit, formation energy -0.506 eV/atom